Crystal structures (computed, ±0.03 eV per atom)

### Ba3P6O22
Space group P1 (No. 1), 31 atoms in the conventional cell
Cell: a = 7.821 Å, b = 8.403 Å, c = 8.499 Å, α = 119.44 °, β = 95.84 °, γ = 90.29 °
Ba ×1 at 0.0165 0.1661 0.3938; neighbours 9 O at 2.61–3.42 Å
Ba ×1 at 0.0012 0.7632 0.5891; neighbours 11 O at 2.66–3.60 Å
Ba ×1 at 0.5159 0.9570 0.9903; neighbours 7 O at 2.64–3.53 Å
P ×1 at 0.2513 0.7464 0.2189; neighbours 4 O at 1.48–1.61 Å
P ×1 at 0.2566 0.4072 0.2213; neighbours 4 O at 1.48–1.60 Å
P ×1 at 0.7702 0.1746 0.7630; neighbours 4 O at 1.48–1.60 Å
P ×1 at 0.7755 0.5197 0.7708; neighbours 4 O at 1.48–1.60 Å
P ×1 at 0.5397 0.2205 0.5084; neighbours 4 O at 1.47–1.61 Å
P ×1 at 0.4730 0.7144 0.4928; neighbours 4 O at 1.47–1.61 Å
O ×1 at 0.1047 0.8240 0.3282; neighbours 1 P at 1.49 Å, 2 Ba at 2.70–2.75 Å
O ×1 at 0.1127 0.4390 0.3338; neighbours 1 P at 1.49 Å, 2 Ba at 2.70–2.74 Å
O ×1 at 0.9043 0.0916 0.6369; neighbours 1 P at 1.50 Å, 2 Ba at 2.66–2.71 Å
O ×1 at 0.9153 0.4879 0.6530; neighbours 1 P at 1.49 Å, 2 Ba at 2.70–2.72 Å
O ×1 at 0.2815 0.8004 0.0823; neighbours 1 P at 1.48 Å, 1 Ba at 2.64 Å
O ×1 at 0.2868 0.2167 0.0857; neighbours 1 P at 1.48 Å, 1 Ba at 2.69 Å
O ×1 at 0.7544 0.1176 0.9001; neighbours 1 P at 1.48 Å, 2 Ba at 2.68–3.60 Å
O ×1 at 0.7524 0.7092 0.9131; neighbours 1 P at 1.48 Å, 1 Ba at 2.67 Å
O ×1 at 0.4254 0.7921 0.3555; neighbours 2 P at 1.61 Å
O ×1 at 0.4316 0.4995 0.3537; neighbours 2 P at 1.60 Å
O ×1 at 0.5869 0.1424 0.6461; neighbours 2 P at 1.60–1.61 Å
O ×1 at 0.5956 0.4340 0.6441; neighbours 2 P at 1.60 Å
O ×1 at 0.6528 0.1424 0.3592; neighbours 1 P at 1.50 Å, 2 Ba at 2.81 Å
O ×1 at 0.3525 0.7798 0.6350; neighbours 1 P at 1.49 Å, 2 Ba at 2.73–2.78 Å
O ×1 at 0.7531 0.4009 0.2501; neighbours 1 O at 1.20 Å, 2 Ba at 3.39 Å
O ×1 at 0.7771 0.5219 0.2160; neighbours 1 O at 1.20 Å, 1 Ba at 3.12 Å
O ×1 at 0.2156 0.1440 0.7595; neighbours 2 Ba at 3.17–3.42 Å
O ×1 at 0.0209 0.9655 0.9930; neighbours 2 Ba at 2.97 Å
O ×1 at 0.2347 0.5269 0.1215; neighbours 2 P at 1.60 Å
O ×1 at 0.7997 0.3928 0.8626; neighbours 2 P at 1.60 Å
O ×1 at 0.3517 0.1999 0.4612; neighbours 1 P at 1.47 Å, 1 Ba at 2.61 Å
O ×1 at 0.6587 0.7491 0.5551; neighbours 1 P at 1.47 Å, 2 Ba at 2.66–3.53 Å
Volume 482.9 Å³ per formula unit, formation energy -71.45 eV per formula unit

### BaP2O8
Space group P-1 (No. 2), 66 atoms in the conventional cell
Cell: a = 8.455 Å, b = 9.924 Å, c = 12.786 Å, α = 104.42 °, β = 97.89 °, γ = 102.82 °
Ba ×2 at 0.9646 0.7861 0.7292; neighbours 10 O at 2.65–3.38 Å
Ba ×2 at 0.5161 0.0418 0.6805; neighbours 10 O at 2.64–3.56 Å
Ba ×2 at 0.2105 0.6755 0.9902; neighbours 11 O at 2.62–3.61 Å
P ×2 at 0.8397 0.7220 0.9786; neighbours 4 O at 1.48–1.59 Å
P ×2 at 0.6549 0.9151 0.0767; neighbours 4 O at 1.47–1.60 Å
P ×2 at 0.5603 0.7633 0.8430; neighbours 4 O at 1.47–1.62 Å
P ×2 at 0.1798 0.7963 0.4882; neighbours 4 O at 1.48–1.60 Å
P ×2 at 0.9344 0.8537 0.3386; neighbours 4 O at 1.48–1.62 Å
P ×2 at 0.0843 0.6225 0.2635; neighbours 4 O at 1.48–1.61 Å
O ×2 at 0.6165 0.9059 0.9487; neighbours 2 P at 1.60–1.62 Å
O ×2 at 0.6868 0.6732 0.8770; neighbours 2 P at 1.59–1.62 Å, 1 Ba at 3.38 Å
O ×2 at 0.7768 0.8129 0.0773; neighbours 2 P at 1.59 Å
O ×2 at 0.9337 0.6964 0.2641; neighbours 2 P at 1.60 Å
O ×2 at 0.1456 0.6469 0.3936; neighbours 2 P at 1.60 Å
O ×2 at 0.0151 0.8449 0.4583; neighbours 2 P at 1.60–1.62 Å
O ×2 at 0.8720 0.5947 0.0089; neighbours 1 P at 1.48 Å, 2 Ba at 2.62–2.86 Å
O ×2 at 0.9811 0.8156 0.9500; neighbours 1 P at 1.49 Å, 2 Ba at 2.69–2.75 Å
O ×2 at 0.7431 0.0648 0.1414; neighbours 1 P at 1.47 Å, 3 Ba at 2.66–3.56 Å
O ×2 at 0.5013 0.8456 0.1087; neighbours 1 P at 1.49 Å, 2 Ba at 2.66–2.69 Å
O ×2 at 0.3924 0.6772 0.8378; neighbours 1 P at 1.47 Å, 1 Ba at 2.64 Å
O ×2 at 0.6087 0.8150 0.7491; neighbours 1 P at 1.49 Å, 2 Ba at 2.83–3.12 Å
O ×2 at 0.3294 0.8985 0.4754; neighbours 1 P at 1.49 Å, 2 Ba at 2.64–2.72 Å
O ×2 at 0.1836 0.7710 0.5976; neighbours 1 P at 1.48 Å, 2 Ba at 2.67–3.27 Å
O ×2 at 0.0527 0.9674 0.3098; neighbours 1 P at 1.49 Å, 1 Ba at 2.65 Å
O ×2 at 0.7617 0.8599 0.3386; neighbours 1 P at 1.48 Å, 1 Ba at 2.74 Å
O ×2 at 0.0142 0.4644 0.2138; neighbours 1 P at 1.48 Å, 2 Ba at 2.79–2.83 Å
O ×2 at 0.2183 0.7024 0.2198; neighbours 1 P at 1.49 Å, 2 Ba at 2.86 Å
O ×2 at 0.8481 0.0373 0.8618; neighbours 3 Ba at 3.08–3.40 Å
O ×2 at 0.6937 0.8212 0.5640; neighbours 2 Ba at 3.04–3.12 Å
O ×2 at 0.5059 0.5491 0.0404; neighbours 1 O at 1.21 Å, 2 Ba at 3.09–3.61 Å
O ×2 at 0.8228 0.5573 0.4805; neighbours 1 O at 1.27 Å, 1 Ba at 3.30 Å
O ×2 at 0.7076 0.5176 0.3958; neighbours 2 O at 1.26 Å
O ×2 at 0.5723 0.5473 0.4088; neighbours 1 O at 1.26 Å
Volume 165.3 Å³ per formula unit, formation energy -23.34 eV per formula unit

### Ba2P6O17
Space group Pc (No. 7), 50 atoms in the conventional cell
Cell: a = 6.342 Å, b = 18.723 Å, c = 7.807 Å, β = 107.75 °
Ba ×2 at 0.0865 0.8261 0.8523; neighbours 6 O at 2.52–2.85 Å
Ba ×2 at 0.9089 0.3288 0.6560; neighbours 6 O at 2.57–2.78 Å
P ×2 at 0.6939 0.0840 0.9190; neighbours 4 O at 1.46–1.57 Å
P ×2 at 0.3330 0.5653 0.9804; neighbours 4 O at 1.46–1.62 Å
P ×2 at 0.4865 0.2188 0.8030; neighbours 4 O at 1.47–1.62 Å
P ×2 at 0.5327 0.7186 0.6759; neighbours 4 O at 1.47–1.63 Å
P ×2 at 0.3130 0.5808 0.5952; neighbours 4 O at 1.46–1.57 Å
P ×2 at 0.6473 0.0638 0.5293; neighbours 4 O at 1.46–1.62 Å
O ×2 at 0.8279 0.9157 0.9594; neighbours 1 P at 1.46 Å, 1 Ba at 2.65 Å
O ×2 at 0.5672 0.2623 0.9870; neighbours 2 P at 1.59 Å
O ×2 at 0.5849 0.0197 0.9858; neighbours 2 P at 1.56–1.62 Å
O ×2 at 0.4322 0.8991 0.9806; neighbours 1 P at 1.47 Å, 1 Ba at 2.52 Å
O ×2 at 0.7479 0.7316 0.8161; neighbours 1 P at 1.49 Å, 2 Ba at 2.73–2.78 Å
O ×2 at 0.6612 0.2277 0.7164; neighbours 1 P at 1.47 Å, 1 Ba at 2.59 Å
O ×2 at 0.4910 0.1366 0.8692; neighbours 2 P at 1.57–1.62 Å
O ×2 at 0.1214 0.3917 0.9555; neighbours 1 P at 1.46 Å, 1 Ba at 2.60 Å
O ×2 at 0.5158 0.6320 0.6561; neighbours 2 P at 1.56–1.63 Å
O ×2 at 0.2534 0.5564 0.7650; neighbours 2 P at 1.55–1.61 Å
O ×2 at 0.3235 0.7474 0.6918; neighbours 1 P at 1.47 Å, 1 Ba at 2.67 Å
O ×2 at 0.2517 0.2349 0.7028; neighbours 1 P at 1.49 Å, 2 Ba at 2.73–2.85 Å
O ×2 at 0.5238 0.3866 0.5352; neighbours 1 P at 1.46 Å, 1 Ba at 2.57 Å
O ×2 at 0.7431 0.0590 0.7455; neighbours 2 P at 1.55–1.61 Å
O ×2 at 0.4258 0.5147 0.5369; neighbours 2 P at 1.57–1.62 Å
O ×2 at 0.8929 0.8874 0.5496; neighbours 1 P at 1.46 Å, 1 Ba at 2.58 Å
O ×2 at 0.1321 0.4232 0.5340; neighbours 1 P at 1.47 Å, 1 Ba at 2.62 Å
Volume 441.5 Å³ per formula unit, formation energy -66.72 eV per formula unit

### Ba5P3O13
Space group P-1 (No. 2), 42 atoms in the conventional cell
Cell: a = 7.596 Å, b = 10.034 Å, c = 10.041 Å, α = 60.11 °, β = 89.28 °, γ = 89.41 °
Ba ×2 at 0.0017 0.3330 0.3349; neighbours 9 O at 2.67–3.05 Å
Ba ×2 at 0.5017 0.6657 0.6684; neighbours 9 O at 2.67–3.05 Å
Ba ×2 at 0.7478 0.7557 0.0165; neighbours 10 O at 2.65–3.48 Å
Ba ×2 at 0.7574 0.0151 0.2289; neighbours 10 O at 2.65–3.52 Å
Ba ×2 at 0.7447 0.2271 0.7561; neighbours 10 O at 2.65–3.48 Å
P ×2 at 0.7480 0.9706 0.6279; neighbours 4 O at 1.54 Å
P ×2 at 0.7512 0.6270 0.4028; neighbours 4 O at 1.54 Å
P ×2 at 0.7508 0.4009 0.9710; neighbours 4 O at 1.54 Å
O ×2 at 0.7493 0.1461 0.5226; neighbours 1 P at 1.54 Å, 3 Ba at 2.68–2.84 Å
O ×2 at 0.7498 0.5230 0.3308; neighbours 1 P at 1.54 Å, 3 Ba at 2.67–2.84 Å
O ×2 at 0.7510 0.3304 0.1465; neighbours 1 P at 1.54 Å, 3 Ba at 2.67–2.84 Å
O ×2 at 0.7444 0.8896 0.5321; neighbours 1 P at 1.54 Å, 3 Ba at 2.65–2.74 Å
O ×2 at 0.7501 0.5300 0.5794; neighbours 1 P at 1.54 Å, 3 Ba at 2.65–2.73 Å
O ×2 at 0.7554 0.5776 0.8907; neighbours 1 P at 1.54 Å, 3 Ba at 2.65–2.75 Å
O ×2 at 0.9133 0.9176 0.7294; neighbours 1 P at 1.54 Å, 4 Ba at 2.69–3.48 Å
O ×2 at 0.9161 0.7300 0.3498; neighbours 1 P at 1.54 Å, 4 Ba at 2.73–3.48 Å
O ×2 at 0.9122 0.3418 0.9203; neighbours 1 P at 1.54 Å, 4 Ba at 2.72–3.41 Å
O ×2 at 0.4143 0.0778 0.2641; neighbours 1 P at 1.54 Å, 4 Ba at 2.73–3.40 Å
O ×2 at 0.4119 0.2667 0.6498; neighbours 1 P at 1.54 Å, 4 Ba at 2.70–3.45 Å
O ×2 at 0.4155 0.6476 0.0804; neighbours 1 P at 1.54 Å, 4 Ba at 2.70–3.52 Å
O ×1 at 0.0000 0.0000 0.0000; neighbours 6 Ba at 2.99–3.07 Å
O ×1 at 0.5000 0.0000 0.0000; neighbours 6 Ba at 3.01–3.10 Å
Volume 331.8 Å³ per formula unit, formation energy -66.29 eV per formula unit

### Ba3P4O13
Space group P1 (No. 1), 20 atoms in the conventional cell
Cell: a = 5.665 Å, b = 7.217 Å, c = 7.980 Å, α = 83.45 °, β = 76.05 °, γ = 70.62 °
Ba ×1 at 0.3629 0.4093 0.7711; neighbours 9 O at 2.67–3.40 Å
Ba ×1 at 0.6526 0.5829 0.2195; neighbours 8 O at 2.68–3.10 Å
Ba ×1 at 0.0133 0.0024 0.9931; neighbours 10 O at 2.67–3.53 Å
P ×1 at 0.0066 0.7860 0.4704; neighbours 4 O at 1.49–1.59 Å
P ×1 at 0.9937 0.2047 0.5335; neighbours 4 O at 1.49–1.59 Å
P ×1 at 0.6705 0.8019 0.8090; neighbours 4 O at 1.50–1.63 Å
P ×1 at 0.3346 0.1885 0.1941; neighbours 4 O at 1.50–1.64 Å
O ×1 at 0.9020 0.7049 0.8899; neighbours 1 P at 1.52 Å, 3 Ba at 2.69–2.86 Å
O ×1 at 0.1134 0.3036 0.1074; neighbours 1 P at 1.53 Å, 3 Ba at 2.72–2.86 Å
O ×1 at 0.5770 0.0224 0.8166; neighbours 1 P at 1.50 Å, 3 Ba at 2.67–3.21 Å
O ×1 at 0.3965 0.9700 0.1845; neighbours 1 P at 1.50 Å, 3 Ba at 2.70–3.53 Å
O ×1 at 0.7661 0.7522 0.6048; neighbours 2 P at 1.59–1.63 Å
O ×1 at 0.2345 0.2347 0.3997; neighbours 2 P at 1.58–1.64 Å
O ×1 at 0.4636 0.7064 0.8781; neighbours 1 P at 1.51 Å, 3 Ba at 2.67–3.10 Å
O ×1 at 0.5572 0.2682 0.1324; neighbours 1 P at 1.51 Å, 3 Ba at 2.70–3.27 Å
O ×1 at 0.2453 0.6255 0.4905; neighbours 1 P at 1.49 Å, 2 Ba at 2.67–2.71 Å
O ×1 at 0.0368 0.9754 0.5353; neighbours 2 P at 1.59 Å
O ×1 at 0.7511 0.3181 0.4788; neighbours 1 P at 1.49 Å, 2 Ba at 2.68–2.76 Å
O ×1 at 0.9398 0.8114 0.2980; neighbours 1 P at 1.49 Å, 2 Ba at 2.67–2.88 Å
O ×1 at 0.0132 0.2471 0.7080; neighbours 1 P at 1.50 Å, 3 Ba at 2.72–3.40 Å
Volume 298.5 Å³ per formula unit, formation energy -60.43 eV per formula unit

### BaP4O11
Space group P2_1/c (No. 14), 64 atoms in the conventional cell
Cell: a = 10.444 Å, b = 8.955 Å, c = 13.929 Å, β = 125.66 °
Ba ×4 at 0.7683 0.9980 0.8169; neighbours 7 O at 2.57–2.99 Å
P ×4 at 0.6744 0.4109 0.8651; neighbours 4 O at 1.47–1.64 Å
P ×4 at 0.1894 0.4327 0.2383; neighbours 4 O at 1.46–1.59 Å
P ×4 at 0.1316 0.0322 0.3980; neighbours 4 O at 1.46–1.59 Å
P ×4 at 0.2185 0.3559 0.4550; neighbours 4 O at 1.47–1.62 Å
O ×4 at 0.6776 0.4928 0.7623; neighbours 2 P at 1.55–1.63 Å
O ×4 at 0.8255 0.5008 0.9769; neighbours 2 P at 1.55–1.64 Å
O ×4 at 0.7214 0.2546 0.8733; neighbours 1 P at 1.47 Å, 1 Ba at 2.57 Å
O ×4 at 0.6419 0.8588 0.9221; neighbours 1 P at 1.47 Å, 1 Ba at 2.78 Å
O ×4 at 0.4694 0.9569 0.6475; neighbours 1 P at 1.47 Å, 1 Ba at 2.62 Å
O ×4 at 0.1363 0.2867 0.1820; neighbours 1 P at 1.46 Å, 1 Ba at 2.73 Å
O ×4 at 0.1813 0.9231 0.3484; neighbours 1 P at 1.46 Å, 1 Ba at 2.74 Å
O ×4 at 0.2590 0.4383 0.3721; neighbours 2 P at 1.56–1.62 Å
O ×4 at 0.9313 0.9149 0.0711; neighbours 1 P at 1.48 Å, 2 Ba at 2.68–2.99 Å
O ×4 at 0.0536 0.5556 0.1778; neighbours 2 P at 1.59 Å
O ×4 at 0.1915 0.1908 0.3990; neighbours 2 P at 1.55–1.62 Å
Volume 264.6 Å³ per formula unit, formation energy -41.26 eV per formula unit


Crystal structure (±0.7 kcal/mol per atom)

Ba3P6O26
Space group C2/c (No. 15), 140 atoms in the conventional cell
Cell: a = 21.392 Å, b = 7.256 Å, c = 13.340 Å, β = 117.08 °
Ba ×8 at 0.8165 0.5310 0.2795
Ba ×4 at 0.0000 0.6747 0.2500
P ×8 at 0.1164 0.0374 0.2487
P ×8 at 0.9858 0.7394 0.9301
P ×8 at 0.8734 0.2756 0.0695
O ×8 at 0.8746 0.0861 0.1255
O ×8 at 0.8311 0.1415 0.2719
O ×8 at 0.8857 0.8332 0.2511
O ×8 at 0.9584 0.4436 0.3781
O ×8 at 0.9746 0.1906 0.5237
O ×8 at 0.9303 0.7423 0.5281
O ×8 at 0.8831 0.5665 0.6450
O ×8 at 0.3027 0.7993 0.9599
O ×8 at 0.9612 0.1131 0.3274
O ×8 at 0.7396 0.7767 0.1075
O ×8 at 0.1892 0.7849 0.5164
O ×8 at 0.2009 0.1500 0.6204
O ×8 at 0.8676 0.2988 0.5165
Volume 461.0 Å³ per formula unit, formation energy -1607 kcal/mol